## Reaction energies between solids at 0 K (computed)

3 SrI2 + 2 AlBr3 -> 3 SrBr2 + 2 AlI3
Formation energies (kcal/mol): SrI2 −135.7; AlBr3 −118.9; SrBr2 −169.7; AlI3 −72.4.
ΔE = 3×(−169.7) + 2×(−72.4) − 3×(−135.7) − 2×(−118.9) ≈ −9 ± 3 kcal/mol

2 AlCl3 + Nd2Se3 -> Al2Se3 + 2 NdCl3
Formation energies (kcal/mol): AlCl3 −170; Nd2Se3 −254; Al2Se3 −122; NdCl3 −248.
ΔE = 1×(−122) + 2×(−248) − 2×(−170) − 1×(−254) = −24 ± 9 kcal/mol

3 Li2Se + Al2Te3 -> 3 Li2Te + Al2Se3
Formation energies (kcal/mol): Li2Se −100.5; Al2Te3 −65.2; Li2Te −83.1; Al2Se3 −121.5.
ΔE = 3×(−83.1) + 1×(−121.5) − 3×(−100.5) − 1×(−65.2) ≈ −4 ± 10 kcal/mol

3 BaS + 2 AlBr3 -> 3 BaBr2 + Al2S3
Formation energies (kcal/mol): BaS −113.1; AlBr3 −118.9; BaBr2 −178.6; Al2S3 −152.5.
ΔE = 3×(−178.6) + 1×(−152.5) − 3×(−113.1) − 2×(−118.9) ≈ −111 ± 7 kcal/mol

Rb2S + BaTe -> Rb2Te + BaS
Formation energies (kcal/mol): Rb2S −83.85; BaTe −96.92; Rb2Te −81.15; BaS −113.15.
ΔE = 1×(−81.15) + 1×(−113.15) − 1×(−83.85) − 1×(−96.92) ≈ −14 ± 3 kcal/mol

4 NaBr + HfCl4 -> 4 NaCl + HfBr4
Formation energies (kcal/mol): NaBr −85; HfCl4 −240; NaCl −99; HfBr4 −169.
ΔE = 4×(−99) + 1×(−169) − 4×(−85) − 1×(−240) = 15 ± 2 kcal/mol

4 Na3N + 3 HfO2 -> 6 Na2O + Hf3N4
Formation energies (kcal/mol): Na3N 18.9; HfO2 −268.2; Na2O −98.9; Hf3N4 −284.7.
ΔE = 6×(−98.9) + 1×(−284.7) − 4×(18.9) − 3×(−268.2) ≈ −149 ± 20 kcal/mol

ScN + YI3 -> ScI3 + YN
Formation energies (kcal/mol): ScN −99; YI3 −151; ScI3 −120; YN −89.
ΔE = 1×(−120) + 1×(−89) − 1×(−99) − 1×(−151) = 41 ± 5 kcal/mol

2 AlI3 + Nd2O3 -> Al2O3 + 2 NdI3
Formation energies (kcal/mol): AlI3 −72.4; Nd2O3 −431.8; Al2O3 −402.7; NdI3 −141.9.
ΔE = 1×(−402.7) + 2×(−141.9) − 2×(−72.4) − 1×(−431.8) ≈ −110 ± 5 kcal/mol

6 RbF + Nd2Se3 -> 3 Rb2Se + 2 NdF3
Formation energies (kcal/mol): RbF −133; Nd2Se3 −254; Rb2Se −86; NdF3 −406.
ΔE = 3×(−86) + 2×(−406) − 6×(−133) − 1×(−254) = −18 ± 12 kcal/mol

* * *

2 Na3N + 3 CaO → 3 Na2O + Ca3N2   1.03 ± 0.5 eV
2 GaBr3 + Sc2Se3 → Ga2Se3 + 2 ScBr3   -0.86 ± 0.4 eV
2 CaF2 + HfCl4 → 2 CaCl2 + HfF4   -0.77 ± 0.08 eV
CaSe + SrS → CaS + SrSe   -0.09 ± 0.12 eV
LaBr3 + LuF3 → LaF3 + LuBr3   0.78 ± 0.06 eV
ScI3 + YF3 → ScF3 + YI3   -0.50 ± 0.06 eV
3 ZnCl2 + Lu2O3 → 3 ZnO + 2 LuCl3   2.22 ± 0.2 eV
AlN + LuBr3 → AlBr3 + LuN   2.06 ± 0.2 eV

* * *

3 MgBr2 + La2O3 -> 3 MgO + 2 LaBr3   -61 ± 5 kcal/mol
Cs2Se + MgCl2 -> 2 CsCl + MgSe   -39 ± 4 kcal/mol
2 MgTe + HfO2 -> 2 MgO + HfTe2   10 ± 5 kcal/mol
Sr3N2 + Al2O3 -> 3 SrO + 2 AlN   -105 ± 8 kcal/mol
Nd2O3 + Gd2S3 -> Nd2S3 + Gd2O3   -11 ± 5 kcal/mol
4 CsF + HfTe2 -> 2 Cs2Te + HfF4   -34 ± 8 kcal/mol

* * *

2 AgCl + ZnI2 ⟶ 2 AgI + ZnCl2   -17 ± 1.2 kcal/mol
2 RbI + SrF2 ⟶ 2 RbF + SrI2   52 ± 1.2 kcal/mol
3 BaF2 + 2 NdCl3 ⟶ 3 BaCl2 + 2 NdF3   -66 ± 3 kcal/mol
Li2O + BaS ⟶ Li2S + BaO   18 ± 3 kcal/mol